Crystal structures of MgMnP2O7 (calculated, machine-learned potential, ±1.7 kcal/mol)

1) P1, 137.7 Å³ per formula unit, energy above the lowest 60.6 kcal/mol; a = 5.026 Å, b = 5.161 Å, c = 5.478 Å, α = 100.7 °, β = 94.6 °, γ = 97.3 °
   Mg: 6 O at 2.00–2.29 Å
   Mn: 6 O at 2.10–2.45 Å
   P: 4 O at 1.48–1.66 Å
   O: 1 to 2 P at 1.48–1.66 Å, 0 to 1 Mg at 2.00–2.29 Å, 0 to 1 Mn at 2.10–2.45 Å

2) P2_1/c, 123.5 Å³ per formula unit, energy above the lowest 1.1 kcal/mol; a = 7.014 Å, b = 8.446 Å, c = 9.060 Å, β = 113.0 °
   Mg: 5 O at 1.95–2.07 Å
   Mn: 6 O at 2.10–2.22 Å
   P: 4 O at 1.49–1.60 Å
   O: 1 to 2 P at 1.49–1.60 Å, 0 to 1 Mg at 1.95–2.07 Å, 0 to 2 Mn at 2.10–2.22 Å

3) P1, 146.6 Å³ per formula unit, energy above the lowest 30.3 kcal/mol; a = 5.116 Å, b = 5.575 Å, c = 5.735 Å, α = 74.0 °, β = 69.0 °, γ = 81.9 °
   Mg: 5 O at 1.93–2.14 Å
   Mn: 5 O at 2.02–2.26 Å
   P: 4 O at 1.50–1.64 Å
   O: 1 to 2 P at 1.50–1.64 Å, 0 to 1 Mg at 1.93–2.14 Å, 0 to 1 Mn at 2.02–2.26 Å

4) C2, 119.5 Å³ per formula unit, energy above the lowest 0.0 kcal/mol; a = 6.511 Å, b = 8.369 Å, c = 4.498 Å, β = 102.8 °
   Mg: 6 O at 2.04–2.12 Å
   Mn: 6 O at 2.11–2.43 Å
   P: 4 O at 1.51–1.59 Å
   O: 1 to 2 P at 1.51–1.59 Å, 0 to 1 Mn at 2.11–2.43 Å, 0 to 1 Mg at 2.04–2.12 Å

5) P-1, 121.5 Å³ per formula unit, energy above the lowest 10.1 kcal/mol; a = 6.295 Å, b = 6.532 Å, c = 6.726 Å, α = 80.4 °, β = 63.6 °, γ = 80.8 °
   Mg: 5 O at 2.05–2.16 Å
   Mn: 6 O at 2.04–2.52 Å
   P: 4 O at 1.49–1.63 Å
   O: 1 to 2 P at 1.49–1.63 Å, 0 to 2 Mg at 2.05–2.16 Å, 0 to 2 Mn at 2.04–2.52 Å

6) P-1, 119.3 Å³ per formula unit, energy above the lowest 0.0 kcal/mol; a = 5.299 Å, b = 6.488 Å, c = 7.391 Å, α = 80.3 °, β = 84.6 °, γ = 72.5 °
   Mg: 6 O at 2.03–2.12 Å
   Mn: 6 O at 2.10–2.53 Å
   P: 4 O at 1.51–1.59 Å
   O: 1 to 2 P at 1.51–1.59 Å, 0 to 2 Mg at 2.03–2.12 Å, 0 to 2 Mn at 2.10–2.53 Å

7) C2, 128.1 Å³ per formula unit, energy above the lowest 37.2 kcal/mol; a = 6.656 Å, b = 8.595 Å, c = 4.574 Å, β = 101.8 °
   Mg: 7 O at 2.07–2.56 Å
   Mn: 6 O at 2.18–2.20 Å
   P: 4 O at 1.50–1.62 Å
   O: 1 to 2 P at 1.50–1.62 Å, 1 Mg at 2.07–2.56 Å, 0 to 1 Mn at 2.18–2.20 Å


Crystal structures of MnP4O11 (±7 meV/atom)

A) P2_1/c, 217.2 Å³ per formula unit, energy above the lowest 0 meV/atom; a = 8.209 Å, b = 12.411 Å, c = 11.335 Å, β = 131.2 °
   Mn: 6 O at 2.13–2.20 Å
   P: 4 O at 1.45–1.63 Å
   O: 1 to 2 P at 1.45–1.63 Å, 0 to 1 Mn at 2.13–2.20 Å
B) P-1, 203.6 Å³ per formula unit, energy above the lowest 4 meV/atom; a = 9.226 Å, b = 9.263 Å, c = 10.691 Å, α = 108.7 °, β = 108.6 °, γ = 90.4 °
   Mn: 6 O at 2.11–2.29 Å
   P: 4 O at 1.45–1.63 Å
   O: 1 to 2 P at 1.45–1.63 Å, 0 to 1 Mn at 2.11–2.29 Å
C) P2_1/c, 214.7 Å³ per formula unit, energy above the lowest 2 meV/atom; a = 5.433 Å, b = 22.357 Å, c = 7.495 Å, β = 109.4 °
   Mn: 6 O at 2.12–2.20 Å
   P: 4 O at 1.45–1.63 Å
   O: 1 to 2 P at 1.45–1.63 Å, 0 to 1 Mn at 2.12–2.20 Å


Crystal structures of Li3Mn4P6O24

a) P1, 396.3 Å³ per formula unit, energy above the lowest 6 meV/atom
   Li: 4 to 5 O at 1.84–2.34 Å
   Mn: 6 O at 1.82–2.10 Å
   P: 4 O at 1.49–1.56 Å
   O: 1 P at 1.49–1.56 Å, 1 Mn at 1.82–2.10 Å, 0 to 2 Li at 1.84–2.34 Å
b) P1, 406.8 Å³ per formula unit, energy above the lowest 6 meV/atom
   Li: 5 O at 1.93–2.39 Å
   Mn: 6 O at 1.82–2.19 Å
   P: 4 O at 1.48–1.56 Å
   O: 1 P at 1.48–1.56 Å, 1 Mn at 1.82–2.19 Å, 0 to 1 Li at 1.93–2.39 Å
c) P1, 393.5 Å³ per formula unit, energy above the lowest 53 meV/atom
   Li: 4 to 5 O at 1.87–2.30 Å
   Mn: 6 O at 1.81–2.27 Å
   P: 4 O at 1.46–1.62 Å
   O: 1 P at 1.46–1.62 Å, 0 to 2 Mn at 1.81–2.27 Å, 0 to 2 Li at 1.87–2.30 Å
d) P1, 395.5 Å³ per formula unit, energy above the lowest 0 meV/atom
   Li: 4 to 6 O at 1.87–2.39 Å
   Mn: 6 O at 1.81–2.26 Å
   P: 4 O at 1.49–1.56 Å
   O: 1 P at 1.49–1.56 Å, 1 Mn at 1.81–2.26 Å, 0 to 2 Li at 1.87–2.39 Å
e) P1, 393.0 Å³ per formula unit, energy above the lowest 41 meV/atom
   Li: 5 to 6 O at 1.92–2.37 Å
   Mn: 6 O at 1.82–2.22 Å
   P: 4 O at 1.47–1.61 Å
   O: 1 P at 1.47–1.61 Å, 0 to 2 Mn at 1.82–2.22 Å, 0 to 2 Li at 1.92–2.37 Å
f) P1, 405.3 Å³ per formula unit, energy above the lowest 8 meV/atom
   Li: 5 O at 1.94–2.48 Å
   Mn: 6 O at 1.82–2.25 Å
   P: 4 O at 1.48–1.57 Å
   O: 1 P at 1.48–1.57 Å, 1 Mn at 1.82–2.25 Å, 0 to 2 Li at 1.94–2.48 Å


Li4MnL3P4O16 in Pm (No. 6): L = V, Cr, Fe and Cu (±0.7 kcal/mol per atom)

{"compound": "Li4MnV3P4O16", "a (Å)": "4.683", "b (Å)": "5.994", "c (Å)": "10.314", "β (°)": "90.0", "volume per formula unit (Å³)": "289.5", "energy of formation (kcal/mol)": "-1658"}
{"compound": "Li4MnCr3P4O16", "a (Å)": "4.691", "b (Å)": "6.190", "c (Å)": "10.120", "β (°)": "90.6", "volume per formula unit (Å³)": "293.8", "energy of formation (kcal/mol)": "-1609"}
{"compound": "Li4MnFe3P4O16", "a (Å)": "4.670", "b (Å)": "5.988", "c (Å)": "10.284", "β (°)": "90.1", "volume per formula unit (Å³)": "287.6", "energy of formation (kcal/mol)": "-1572"}
{"compound": "Li4MnCu3P4O16", "a (Å)": "4.681", "b (Å)": "6.069", "c (Å)": "9.903", "β (°)": "91.0", "volume per formula unit (Å³)": "281.3", "energy of formation (kcal/mol)": "-1454"}


Crystal structures of Li3Mn2P3O12 (±13 kJ/mol)

1) P1, 223.1 Å³ per formula unit, relative energy 67.8 kJ/mol
   Li: 3 to 5 O at 1.83–2.49 Å
   Mn: 6 O at 1.84–2.33 Å
   P: 4 O at 1.50–1.62 Å
   O: 1 P at 1.50–1.62 Å, 0 to 2 Mn at 1.84–2.33 Å, 0 to 3 Li at 1.83–2.49 Å
2) P2_1/c, 216.5 Å³ per formula unit, relative energy 0.0 kJ/mol
   Li: 4 O at 1.92–2.05 Å
   Mn: 6 O at 1.85–2.54 Å
   P: 4 O at 1.50–1.56 Å
   O: 1 P at 1.50–1.56 Å, 0 to 2 Li at 1.92–2.05 Å, 1 Mn at 1.85–2.54 Å
3) P2_1/c, 213.0 Å³ per formula unit, relative energy 4.0 kJ/mol
   Li: 4 to 6 O at 1.85–2.47 Å
   Mn: 6 O at 1.83–2.50 Å
   P: 4 O at 1.50–1.57 Å
   O: 1 P at 1.50–1.57 Å, 0 to 2 Li at 1.85–2.47 Å, 1 Mn at 1.83–2.50 Å
4) P2_12_12, 221.9 Å³ per formula unit, relative energy 30.3 kJ/mol
   Li: 4 to 5 O at 1.83–2.22 Å
   Mn: 6 O at 1.87–2.36 Å
   P: 4 O at 1.51–1.56 Å
   O: 1 P at 1.51–1.56 Å, 0 to 2 Li at 1.83–2.22 Å, 1 Mn at 1.87–2.36 Å


Crystal structures of Li5Mn2P3O12 (±3 kcal/mol)

A) P2_1/c, 229.0 Å³ per formula unit, energy above the lowest 0.0 kcal/mol
   Li: 4 to 5 O at 1.91–2.46 Å
   Mn: 5 to 6 O at 2.06–2.29 Å
   P: 4 O at 1.51–1.55 Å
   O: 1 P at 1.51–1.55 Å, 0 to 1 Mn at 2.06–2.29 Å, 1 to 3 Li at 1.91–2.46 Å
B) P-1, 248.1 Å³ per formula unit, energy above the lowest 13.2 kcal/mol
   Li: 3 to 5 O at 1.84–2.42 Å
   Mn: 4 to 6 O at 2.03–2.39 Å
   P: 4 O at 1.52–1.57 Å
   O: 1 P at 1.52–1.57 Å, 1 to 3 Li at 1.84–2.42 Å, 0 to 1 Mn at 2.03–2.39 Å
C) P1, 230.3 Å³ per formula unit, energy above the lowest 12.1 kcal/mol
   Li: 4 to 6 O at 1.84–2.48 Å
   Mn: 5 to 6 O at 2.02–2.52 Å
   P: 4 O at 1.50–1.56 Å
   O: 1 P at 1.50–1.56 Å, 0 to 4 Li at 1.84–2.48 Å, 0 to 1 Mn at 2.02–2.52 Å
D) P-1, 241.0 Å³ per formula unit, energy above the lowest 10.3 kcal/mol
   Li: 4 to 5 O at 1.87–2.34 Å
   Mn: 6 O at 2.08–2.32 Å
   P: 4 O at 1.52–1.55 Å
   O: 1 P at 1.52–1.55 Å, 1 to 2 Li at 1.87–2.34 Å, 1 Mn at 2.08–2.32 Å
E) P1, 242.1 Å³ per formula unit, energy above the lowest 10.4 kcal/mol
   Li: 4 to 5 O at 1.86–2.44 Å
   Mn: 6 O at 2.09–2.32 Å
   P: 4 O at 1.51–1.56 Å
   O: 1 P at 1.51–1.56 Å, 1 to 2 Li at 1.86–2.44 Å, 1 Mn at 2.09–2.32 Å


Relaxed crystal structures (±0.05 eV per atom)

Li3Mn2P3O12
Space group C2/c (No. 15), 80 atoms in the conventional cell
Cell: a = 11.226 Å, b = 12.892 Å, c = 6.133 Å, β = 113.72 °
Li ×4 at 0.0000 0.7018 0.7500; neighbours 4 O at 2.07–2.14 Å
Li ×4 at 0.0000 0.9759 0.7500; neighbours 4 O at 2.11–2.24 Å
Li ×4 at 0.0000 0.5000 0.5000; neighbours 6 O at 2.04–2.45 Å
Mn ×8 at 0.7091 0.3427 0.6223; neighbours 6 O at 1.88–2.36 Å
P ×8 at 0.2670 0.4011 0.3682; neighbours 4 O at 1.50–1.56 Å
P ×4 at 0.0000 0.7066 0.2500; neighbours 4 O at 1.54 Å
O ×8 at 0.3264 0.6616 0.1031; neighbours 1 P at 1.55 Å, 1 Mn at 1.88 Å
O ×8 at 0.3536 0.4983 0.4068; neighbours 1 P at 1.54 Å, 2 Li at 2.11–2.24 Å, 1 Mn at 2.15 Å
O ×8 at 0.2853 0.3297 0.1796; neighbours 1 P at 1.56 Å, 2 Mn at 1.89–2.36 Å
O ×8 at 0.8753 0.5773 0.7065; neighbours 1 P at 1.50 Å, 3 Li at 2.04–2.45 Å
O ×8 at 0.8943 0.3659 0.7629; neighbours 1 P at 1.54 Å, 1 Mn at 1.93 Å, 1 Li at 2.26 Å
O ×8 at 0.0444 0.2267 0.9775; neighbours 1 P at 1.54 Å, 1 Mn at 1.92 Å, 1 Li at 2.14 Å
Volume 203.1 Å³ per formula unit, formation energy -49.55 eV per formula unit

Li4Cr3Ti3Sb2O16
Space group Cm (No. 8), 56 atoms in the conventional cell
Cell: a = 10.164 Å, b = 5.868 Å, c = 10.112 Å, β = 90.90 °
Li ×2 at 0.8321 0.5000 0.9047; neighbours 4 O at 1.95–1.98 Å
Li ×2 at 0.4998 0.5000 0.9895; neighbours 4 O at 1.75–1.93 Å
Li ×2 at 0.5038 0.5000 0.4973; neighbours 4 O at 2.02–2.03 Å
Li ×2 at 0.1659 0.5000 0.3805; neighbours 4 O at 1.93–2.45 Å
Ti ×4 at 0.9090 0.7422 0.2126; neighbours 6 O at 1.80–2.17 Å, 1 Ti at 2.84 Å
Ti ×2 at 0.3293 0.5000 0.7293; neighbours 6 O at 1.94–2.09 Å
Cr ×2 at 0.6698 0.5000 0.1977; neighbours 6 O at 1.97–2.03 Å
Cr ×4 at 0.0850 0.7452 0.7283; neighbours 6 O at 1.95–2.01 Å
Sb ×2 at 0.8318 0.5000 0.5222; neighbours 3 O at 2.00–2.02 Å
Sb ×2 at 0.1640 0.5000 0.9887; neighbours 6 O at 1.99–2.05 Å
O ×4 at 0.9243 0.7579 0.6131; neighbours 1 Cr at 1.99 Å, 1 Sb at 2.00 Å, 1 Li at 2.02 Å, 1 Ti at 2.09 Å
O ×2 at 0.9894 0.5000 0.3074; neighbours 2 Ti at 1.89 Å, 1 Li at 1.93 Å
O ×2 at 0.8362 0.5000 0.1001; neighbours 2 Ti at 1.96 Å, 1 Cr at 1.97 Å, 1 Li at 1.98 Å
O ×2 at 0.5012 0.5000 0.2979; neighbours 2 Ti at 1.97 Å, 1 Cr at 2.01 Å, 1 Li at 2.02 Å
O ×2 at 0.5010 0.5000 0.8168; neighbours 1 Li at 1.75 Å, 1 Ti at 1.94 Å, 2 Cr at 1.95 Å
O ×4 at 0.7573 0.7448 0.3014; neighbours 1 Ti at 1.80 Å, 1 Li at 1.94 Å, 1 Cr at 1.98 Å
O ×2 at 0.3381 0.5000 0.0862; neighbours 1 Li at 1.93 Å, 1 Sb at 2.01 Å, 2 Ti at 2.10 Å
O ×2 at 0.6616 0.5000 0.6234; neighbours 2 Cr at 2.00 Å, 1 Sb at 2.02 Å, 1 Li at 2.03 Å
O ×4 at 0.2388 0.7224 0.8544; neighbours 1 Li at 1.95 Å, 1 Cr at 2.01 Å, 1 Sb at 2.04 Å, 1 Ti at 2.05 Å
O ×2 at 0.1684 0.5000 0.6227; neighbours 1 Ti at 1.94 Å, 2 Cr at 1.99 Å, 1 Li at 2.45 Å
O ×4 at 0.0807 0.7541 0.0876; neighbours 1 Li at 1.93 Å, 1 Sb at 1.99 Å, 1 Cr at 2.03 Å, 1 Ti at 2.17 Å
O ×2 at 0.0168 0.5000 0.8485; neighbours 1 Li at 1.97 Å, 2 Cr at 2.01 Å, 1 Sb at 2.05 Å
Volume 301.5 Å³ per formula unit, formation energy -69.20 eV per formula unit

MgHg2Bi2O6
Space group P1 (No. 1), 11 atoms in the conventional cell
Cell: a = 5.928 Å, b = 6.140 Å, c = 6.156 Å, α = 87.76 °, β = 67.19 °, γ = 64.43 °
Mg ×1 at 0.5951 0.6110 0.8676; neighbours 4 O at 1.95–1.99 Å
Hg ×1 at 0.4237 0.2380 0.7468; neighbours 3 O at 2.06–2.39 Å
Hg ×1 at 0.5103 0.8041 0.3384; neighbours 4 O at 2.05–2.71 Å
Bi ×1 at 0.9482 0.0166 0.9888; neighbours 6 O at 2.12–2.68 Å
Bi ×1 at 0.1205 0.4646 0.3680; neighbours 3 O at 2.04–2.09 Å
O ×1 at 0.2729 0.6780 0.1618; neighbours 1 Mg at 1.95 Å, 2 Bi at 2.04–2.67 Å, 1 Hg at 2.44 Å
O ×1 at 0.4941 0.2472 0.3912; neighbours 2 Hg at 2.07–2.71 Å, 2 Bi at 2.09–2.68 Å
O ×1 at 0.2032 0.2202 0.0952; neighbours 2 Bi at 2.06–2.60 Å, 1 Hg at 2.06 Å
O ×1 at 0.7672 0.7672 0.9793; neighbours 1 Mg at 1.97 Å, 1 Hg at 2.09 Å, 1 Bi at 2.23 Å
O ×1 at 0.3635 0.8002 0.6982; neighbours 1 Mg at 1.99 Å, 1 Hg at 2.05 Å, 1 Bi at 2.23 Å
O ×1 at 0.8117 0.2572 0.7606; neighbours 1 Mg at 1.96 Å, 1 Bi at 2.12 Å, 1 Hg at 2.39 Å
Volume 184.1 Å³ per formula unit, formation energy -12.36 eV per formula unit

KEuInNbO6
Space group F-43m (No. 216), 40 atoms in the conventional cell
Cell: a = 8.074 Å
K ×4 at 0.5000 0.5000 0.0000; neighbours 12 O at 2.86 Å
Eu ×4 at 0.0000 0.5000 0.0000; neighbours 12 O at 2.86 Å
Nb ×4 at 0.2500 0.7500 0.2500; neighbours 6 O at 1.95 Å
In ×4 at 0.2500 0.2500 0.2500; neighbours 6 O at 2.09 Å
O ×24 at 0.0083 0.7500 0.2500; neighbours 1 Nb at 1.95 Å, 1 In at 2.09 Å, 2 K at 2.86 Å, 2 Eu at 2.86 Å
Volume 131.6 Å³ per formula unit, formation energy -25.18 eV per formula unit

Ag3HP3O9
Space group C2/m (No. 12), 64 atoms in the conventional cell
Cell: a = 11.224 Å, b = 10.479 Å, c = 8.477 Å, β = 123.62 °
Ag ×4 at 0.5000 0.3150 0.5000; neighbours 6 O at 2.39–2.73 Å
Ag ×8 at 0.6189 0.8598 0.9332; neighbours 1 H at 1.75 Å, 4 O at 2.34–2.42 Å
P ×8 at 0.8274 0.1408 0.7421; neighbours 4 O at 1.48–1.61 Å
P ×4 at 0.7160 0.0000 0.3995; neighbours 4 O at 1.47–1.61 Å
H ×4 at 0.2807 0.0000 0.9791; neighbours 2 Ag at 1.75 Å
O ×4 at 0.8445 0.0000 0.8248; neighbours 2 P at 1.60 Å
O ×8 at 0.7494 0.7793 0.8030; neighbours 1 P at 1.49 Å, 3 Ag at 2.38–2.73 Å
O ×8 at 0.7134 0.1174 0.5193; neighbours 2 P at 1.61 Å
O ×8 at 0.4657 0.6867 0.7792; neighbours 1 P at 1.48 Å, 2 Ag at 2.34–2.60 Å
O ×4 at 0.8511 0.0000 0.4086; neighbours 1 P at 1.47 Å, 2 Ag at 2.39 Å
O ×4 at 0.4222 0.0000 0.7883; neighbours 1 P at 1.49 Å, 2 Ag at 2.35 Å
Volume 207.6 Å³ per formula unit, formation energy -25.42 eV per formula unit

NiAg3
Space group I4/mmm (No. 139), 8 atoms in the conventional cell
Cell: a = 3.955 Å, c = 7.794 Å
Ni ×2 at 0.5000 0.5000 0.5000; neighbours 12 Ag at 2.78–2.80 Å
Ag ×4 at 0.5000 0.0000 0.2500; neighbours 4 Ni at 2.78 Å, 8 Ag at 2.78–2.80 Å
Ag ×2 at 0.0000 0.0000 0.5000; neighbours 8 Ag at 2.78 Å, 4 Ni at 2.80 Å
Volume 60.9 Å³ per formula unit, formation energy 0.68 eV per formula unit

Sr2PIO4
Space group P2_1/c (No. 14), 32 atoms in the conventional cell
Cell: a = 9.050 Å, b = 8.875 Å, c = 8.379 Å, β = 112.34 °
Sr ×4 at 0.1489 0.6951 0.5391; neighbours 7 O at 2.51–2.71 Å, 2 I at 3.45–4.01 Å
Sr ×4 at 0.7515 0.6717 0.0498; neighbours 5 O at 2.45–2.72 Å, 3 I at 3.39–3.53 Å
P ×4 at 0.9580 0.9467 0.2579; neighbours 4 O at 1.53–1.55 Å
I ×4 at 0.5082 0.0970 0.2564; neighbours 5 Sr at 3.39–4.01 Å
O ×4 at 0.1403 0.9170 0.3348; neighbours 1 P at 1.55 Å, 3 Sr at 2.51–2.70 Å
O ×4 at 0.0687 0.8876 0.7112; neighbours 1 P at 1.53 Å, 3 Sr at 2.51–2.72 Å
O ×4 at 0.1251 0.3338 0.1653; neighbours 1 P at 1.53 Å, 3 Sr at 2.45–2.71 Å
O ×4 at 0.8946 0.5822 0.5620; neighbours 1 P at 1.54 Å, 3 Sr at 2.52–2.58 Å
Volume 155.6 Å³ per formula unit, formation energy -24.53 eV per formula unit

ZnH5PO6
Space group Pc (No. 7), 208 atoms in the conventional cell
Cell: a = 8.359 Å, b = 8.995 Å, c = 26.991 Å, β = 107.89 °
Zn: neighbours 5 to 6 O at 2.01–2.31 Å
P: neighbours 4 O at 1.49–1.62 Å
H: neighbours 1 O at 0.96–0.99 Å
O: neighbours 0 to 2 P at 1.49–1.62 Å, 0 to 2 Zn at 2.01–2.31 Å, 0 to 2 H at 0.96–0.99 Å
Volume 120.7 Å³ per formula unit, formation energy -21.38 eV per formula unit